Crystal structures (calculated, ±5 kJ/mol per atom)

ZnFe2O4
Space group Pm (No. 6), 28 atoms in the conventional cell
Cell: a = 5.123 Å, b = 5.959 Å, c = 10.718 Å, β = 103.32 °
Zn ×1 at 0.3070 0.5000 0.2185; neighbours 4 O at 1.87–2.19 Å
Zn ×1 at 0.6979 0.0000 0.7822; neighbours 4 O at 1.87–2.17 Å
Zn ×1 at 0.1040 0.5000 0.7163; neighbours 4 O at 1.88–2.08 Å
Zn ×1 at 0.8934 0.0000 0.2835; neighbours 4 O at 1.88–2.08 Å
Fe ×1 at 0.0270 0.0000 0.5381; neighbours 6 O at 1.92–2.22 Å
Fe ×1 at 0.4896 0.0000 0.0120; neighbours 6 O at 1.98–2.06 Å
Fe ×1 at 0.9707 0.5000 0.4615; neighbours 6 O at 1.92–2.22 Å
Fe ×1 at 0.5123 0.5000 0.9876; neighbours 6 O at 1.98–2.07 Å
Fe ×2 at 0.4987 0.2490 0.4999; neighbours 6 O at 2.00–2.04 Å
Fe ×2 at 0.0012 0.7500 0.0003; neighbours 6 O at 1.97–2.06 Å
O ×1 at 0.7065 0.0000 0.6088; neighbours 1 Zn at 1.87 Å, 3 Fe at 1.96–2.03 Å
O ×1 at 0.1036 0.0000 0.9014; neighbours 3 Fe at 1.97–2.06 Å, 1 Zn at 2.17 Å
O ×1 at 0.2916 0.5000 0.3910; neighbours 1 Zn at 1.87 Å, 3 Fe at 1.96–2.04 Å
O ×1 at 0.8985 0.5000 0.0989; neighbours 3 Fe at 1.97–2.06 Å, 1 Zn at 2.19 Å
O ×1 at 0.2673 0.0000 0.4105; neighbours 3 Fe at 2.00–2.04 Å, 1 Zn at 2.08 Å
O ×1 at 0.8772 0.0000 0.1067; neighbours 1 Zn at 1.88 Å, 3 Fe at 2.01–2.06 Å
O ×1 at 0.7303 0.5000 0.5894; neighbours 3 Fe at 2.01–2.04 Å, 1 Zn at 2.08 Å
O ×1 at 0.1246 0.5000 0.8935; neighbours 1 Zn at 1.88 Å, 3 Fe at 2.01–2.06 Å
O ×2 at 0.7808 0.2309 0.3955; neighbours 3 Fe at 1.92–2.22 Å, 1 Zn at 2.00 Å
O ×2 at 0.3833 0.7355 0.1014; neighbours 1 Zn at 1.98 Å, 3 Fe at 1.98–2.07 Å
O ×2 at 0.2162 0.7304 0.6040; neighbours 3 Fe at 1.92–2.22 Å, 1 Zn at 2.00 Å
O ×2 at 0.6192 0.2357 0.8987; neighbours 3 Fe at 1.98–2.06 Å, 1 Zn at 1.98 Å
Volume 79.6 Å³ per formula unit, formation energy −1093 kJ/mol

PdH4N2O8
Space group P2_1/c (No. 14), 30 atoms in the conventional cell
Cell: a = 5.598 Å, b = 5.275 Å, c = 10.176 Å, β = 97.77 °
H ×4 at 0.0803 0.1689 0.9067; neighbours 1 O at 0.98 Å
H ×4 at 0.2419 0.3999 0.9587; neighbours 1 O at 0.98 Å
Pd ×2 at 0.5000 0.0000 0.0000; neighbours 4 O at 2.00–2.02 Å
N ×4 at 0.2615 0.7305 0.7788; neighbours 3 O at 1.21–1.32 Å
O ×4 at 0.3107 0.7145 0.9091; neighbours 1 N at 1.32 Å, 1 Pd at 2.00 Å
O ×4 at 0.1333 0.5601 0.7257; neighbours 1 N at 1.23 Å
O ×4 at 0.3414 0.9055 0.7207; neighbours 1 N at 1.21 Å
O ×4 at 0.2046 0.2237 0.9781; neighbours 2 H at 0.98 Å, 1 Pd at 2.02 Å
Volume 148.9 Å³ per formula unit, formation energy −900 kJ/mol

VMnFe4Si2
Space group R-3m (No. 166), 24 atoms in the conventional cell
Cell: a = 3.975 Å, c = 19.470 Å
Mn ×3 at 0.0000 0.0000 0.0000; neighbours 8 Fe at 2.45–2.47 Å, 6 Si at 2.79 Å
V ×3 at 0.6667 0.3333 0.8333; neighbours 8 Fe at 2.38–2.42 Å, 6 Si at 2.83 Å
Fe ×6 at 0.6667 0.3333 0.7109; neighbours 1 V at 2.38 Å, 4 Si at 2.41–2.45 Å, 3 Mn at 2.45 Å, 6 Fe at 2.80–2.87 Å
Fe ×6 at 0.0000 0.0000 0.8733; neighbours 3 V at 2.42 Å, 4 Si at 2.43–2.46 Å, 1 Mn at 2.47 Å, 6 Fe at 2.77–2.80 Å
Si ×6 at 0.0000 0.0000 0.7484; neighbours 8 Fe at 2.41–2.46 Å, 3 Mn at 2.79 Å, 3 V at 2.83 Å
Volume 88.8 Å³ per formula unit, formation energy −259 kJ/mol